Lowest-energy products of mixtures of solids, 0 K (calculated)

3 TlI3 + 2 Ga -> TlI + 2 TlGaI4   -489 ± 30 kJ/mol
NbF5 + Rh: no products of lower energy found
Hg2Br2 + AlBr3: no products of lower energy found
Ag2Se + ZnSe: no products of lower energy found
Gd2Te3 + Ag: no products of lower energy found
AuF3 + Nd -> Au + NdF3   -1329 ± 10 kJ/mol
HfBr4 + CeBr3: no products of lower energy found
Tm2Se3 + ZnSe: no products of lower energy found
3 ZnBr2 + 2 La -> 3 Zn + 2 LaBr3   -809 ± 20 kJ/mol
Ta2O5 + Cr: no products of lower energy found

* * *

PbCl2 + V ⟶ Pb + VCl2   -106 ± 8 kJ/mol
Cr2O3 + MoO3: no products of lower energy found
3 K2O + In2O3 ⟶ K5InO4 + KInO2   -227 ± 20 kJ/mol
In2Se3 + RuSe2: no products of lower energy found

* * *

CuSe + 2 K -> Cu + K2Se   -79 ± 4 kcal/mol
3 TcO2 + 4 Tb -> 3 Tc + 2 Tb2O3   -567 ± 6 kcal/mol
3 Sb2O5 + 10 Tm -> 6 Sb + 5 Tm2O3   -1541 ± 14 kcal/mol